Crystal structure (calculated, ±0.03 eV/atom)

### ZnHg3S2Cl4
Space group P1 (No. 1), 20 atoms in the conventional cell
Cell: a = 7.024 Å, b = 7.393 Å, c = 11.948 Å, α = 91.05 °, β = 90.16 °, γ = 114.19 °
Zn ×1 at 0.8702 0.8600 0.2225; neighbours 3 Cl at 2.20–2.47 Å, 1 S at 2.34 Å
Zn ×1 at 0.1279 0.1355 0.7261; neighbours 3 Cl at 2.21–2.47 Å, 1 S at 2.34 Å
Hg ×1 at 0.7229 0.9814 0.9294; neighbours 2 S at 2.32–2.35 Å, 1 Cl at 2.98 Å
Hg ×1 at 0.2963 0.2735 0.9926; neighbours 2 Cl at 2.32–3.02 Å, 2 S at 2.38–2.93 Å
Hg ×1 at 0.2009 0.7323 0.8437; neighbours 2 S at 2.30–3.18 Å, 3 Cl at 2.35–3.16 Å
Hg ×1 at 0.2778 0.0193 0.4299; neighbours 2 S at 2.32–2.36 Å, 1 Cl at 2.98 Å
Hg ×1 at 0.7024 0.7276 0.4865; neighbours 2 Cl at 2.32–3.02 Å, 2 S at 2.38–2.92 Å
Hg ×1 at 0.7994 0.2660 0.3494; neighbours 2 S at 2.30–3.15 Å, 3 Cl at 2.35–3.16 Å
S ×1 at 0.4281 0.7027 0.9734; neighbours 3 Hg at 2.30–2.93 Å
S ×1 at 0.5742 0.2992 0.4793; neighbours 3 Hg at 2.30–2.92 Å
S ×1 at 0.9842 0.7323 0.3743; neighbours 1 Zn at 2.34 Å, 3 Hg at 2.36–3.15 Å
S ×1 at 0.0148 0.2670 0.8791; neighbours 1 Zn at 2.34 Å, 3 Hg at 2.35–3.18 Å
Cl ×1 at 0.5598 0.2615 0.1050; neighbours 1 Hg at 2.32 Å
Cl ×1 at 0.4416 0.7479 0.5977; neighbours 1 Hg at 2.32 Å
Cl ×1 at 0.9735 0.8086 0.0555; neighbours 1 Zn at 2.20 Å, 2 Hg at 2.98–3.16 Å
Cl ×1 at 0.5467 0.8218 0.2688; neighbours 1 Zn at 2.24 Å, 2 Hg at 3.02–3.16 Å
Cl ×1 at 0.0518 0.2258 0.2347; neighbours 1 Hg at 2.35 Å, 1 Zn at 2.47 Å
Cl ×1 at 0.0286 0.1915 0.5599; neighbours 1 Zn at 2.21 Å, 2 Hg at 2.98–3.16 Å
Cl ×1 at 0.4521 0.1754 0.7740; neighbours 1 Zn at 2.24 Å, 2 Hg at 3.02–3.15 Å
Cl ×1 at 0.9469 0.7707 0.7295; neighbours 1 Hg at 2.35 Å, 1 Zn at 2.47 Å
Volume 282.9 Å³ per formula unit, formation energy -0.713 eV/atom